Polymorphs of Mg14SiSb (computed, ±10 kJ/mol)

a) P-6m2, 348.4 Å³ per formula unit, energy above the lowest 0.0 kJ/mol
   Mg: 10 to 12 Mg at 3.08–3.21 Å, 0 to 2 Si at 3.07–3.13 Å, 0 to 2 Sb at 3.13–3.21 Å
   Si: 12 Mg at 3.07–3.13 Å
   Sb: 12 Mg at 3.13–3.21 Å

b) Amm2, 353.1 Å³ per formula unit, energy above the lowest 35.3 kJ/mol
   Mg: 8 to 12 Mg at 3.08–3.29 Å, 0 to 1 Si at 3.03–3.06 Å, 0 to 2 Sb at 3.08–3.21 Å
   Si: 8 Mg at 3.03–3.06 Å
   Sb: 10 Mg at 3.08–3.21 Å

---

Crystal structures (±0.7 kcal/mol per atom)

### Si3Sb2O9
Space group P6_3/m (No. 176), 28 atoms in the conventional cell
Cell: a = 6.870 Å, c = 9.161 Å
Si ×6 at 0.9241 0.7203 0.7500; neighbours 4 O at 1.61–1.63 Å
Sb ×4 at 0.6667 0.3333 0.4839; neighbours 3 O at 1.98 Å
O ×6 at 0.9339 0.7537 0.2500; neighbours 2 Si at 1.62 Å
O ×12 at 0.8995 0.5782 0.6045; neighbours 1 Si at 1.61 Å, 1 Sb at 1.98 Å
Volume 187.2 Å³ per formula unit, formation energy -831 kcal/mol
Same arrangement of atoms: Ge3Sb2O9

### Sn13Si2Sb2O28
Space group P-1 (No. 2), 45 atoms in the conventional cell
Cell: a = 6.774 Å, b = 9.599 Å, c = 10.814 Å, α = 88.70 °, β = 80.23 °, γ = 75.17 °
Si ×2 at 0.7903 0.7165 0.9786; neighbours 4 O at 1.61–1.68 Å
Sn ×2 at 0.2783 0.3489 0.7180; neighbours 5 O at 1.93–2.10 Å
Sn ×2 at 0.2460 0.6795 0.2135; neighbours 3 O at 2.05–2.26 Å
Sn ×2 at 0.9505 0.6347 0.6827; neighbours 5 O at 1.95–2.08 Å
Sn ×2 at 0.2891 0.0874 0.4308; neighbours 5 O at 1.99–2.23 Å
Sn ×2 at 0.6752 0.3562 0.1171; neighbours 4 O at 2.11–2.63 Å
Sn ×1 at 0.0000 0.0000 0.0000; neighbours 6 O at 2.39–2.53 Å
Sn ×2 at 0.4855 0.9980 0.1707; neighbours 5 O at 2.12–2.74 Å
Sb ×2 at 0.8755 0.0068 0.3043; neighbours 6 O at 1.90–2.07 Å
O ×2 at 0.0033 0.5861 0.3298; neighbours 3 Sn at 2.00–2.26 Å
O ×2 at 0.4267 0.7192 0.3352; neighbours 2 Sn at 1.93–2.05 Å
O ×2 at 0.0162 0.7465 0.9631; neighbours 1 Si at 1.61 Å, 2 Sn at 2.11–2.45 Å
O ×2 at 0.6103 0.8751 0.0024; neighbours 1 Si at 1.68 Å, 2 Sn at 2.12–2.31 Å
O ×2 at 0.3820 0.9330 0.5639; neighbours 1 Sb at 2.02 Å, 2 Sn at 2.10–2.20 Å
O ×2 at 0.7150 0.1172 0.1771; neighbours 1 Sb at 2.01 Å, 3 Sn at 2.16–2.53 Å
O ×2 at 0.7486 0.6124 0.0943; neighbours 1 Si at 1.62 Å, 2 Sn at 2.04–2.63 Å
O ×2 at 0.7589 0.4269 0.2840; neighbours 3 Sn at 2.00–2.15 Å
O ×2 at 0.0335 0.1190 0.5672; neighbours 1 Sb at 1.90 Å, 1 Sn at 2.04 Å
O ×2 at 0.1292 0.9082 0.1861; neighbours 1 Sb at 1.99 Å, 3 Sn at 2.17–2.74 Å
O ×2 at 0.2360 0.3455 0.1530; neighbours 1 Si at 1.61 Å, 1 Sn at 1.98 Å
O ×2 at 0.7449 0.8559 0.2390; neighbours 2 Sn at 2.05–2.16 Å, 1 Sb at 2.07 Å
O ×2 at 0.9741 0.8470 0.6756; neighbours 1 Sb at 1.97 Å, 2 Sn at 2.08–2.23 Å
O ×2 at 0.7401 0.7007 0.5771; neighbours 2 Sn at 1.95–1.99 Å
Volume 669.7 Å³ per formula unit, formation energy -1727 kcal/mol

---

Polymorphs of Si2SbO6 (±6 kJ/mol)

1) Pbca, 117.9 Å³ per formula unit, relative energy 86.8 kJ/mol
   Si: 4 O at 1.61–1.63 Å
   Sb: 4 O at 1.90–2.01 Å
   O: 1 to 2 Si at 1.61–1.63 Å, 0 to 1 Sb at 1.90–2.01 Å

2) P1, 110.0 Å³ per formula unit, relative energy 0.0 kJ/mol
   Si: 4 O at 1.59–1.68 Å
   Sb: 3 to 6 O at 1.94–2.18 Å
   O: 1 to 2 Si at 1.59–1.68 Å, 0 to 2 Sb at 1.94–2.18 Å